# Al2Fe2Bi2O9 polymorphs (computed, machine-learned potential, ±2 kcal/mol)

1) Pbam, 191.4 Å³ per formula unit, energy above the lowest 0.0 kcal/mol; a = 7.897 Å, b = 8.281 Å, c = 5.854 Å
   Al (0.357, 0.158, 0.500): 4 O at 1.73–1.80 Å
   Fe (0.500, 0.500, 0.263): 6 O at 1.95–2.05 Å
   Bi (0.182, 0.322, 0.000): 4 O at 2.13–2.39 Å
   O (0.374, 0.284, 0.251): 1 Al at 1.80 Å, 1 Fe at 2.05 Å, 1 Bi at 2.13 Å
   O (0.152, 0.063, 0.000): 2 Fe at 2.02 Å, 2 Bi at 2.16–2.39 Å
   O (0.000, 0.500, 0.500): 2 Al at 1.73 Å
   O (0.145, 0.091, 0.500): 1 Al at 1.76 Å, 2 Fe at 1.95 Å

2) Pbam, 187.3 Å³ per formula unit, energy above the lowest 0.0 kcal/mol; a = 7.873 Å, b = 8.220 Å, c = 5.787 Å
   Al (0.500, 0.500, 0.256): 6 O at 1.88–1.95 Å
   Fe (0.347, 0.166, 0.500): 4 O at 1.82–1.89 Å
   Bi (0.169, 0.336, 0.000): 4 O at 2.10–2.49 Å
   O (0.366, 0.306, 0.241): 1 Fe at 1.89 Å, 1 Al at 1.92 Å, 1 Bi at 2.10 Å
   O (0.139, 0.076, 0.000): 2 Al at 1.95 Å, 2 Bi at 2.14–2.49 Å
   O (0.125, 0.093, 0.500): 1 Fe at 1.85 Å, 2 Al at 1.88 Å
   O (0.000, 0.500, 0.500): 2 Fe at 1.82 Å

# Al2FeS4 polymorphs (±1.1 kcal/mol)

1) R3m, 133.2 Å³ per formula unit, energy above the lowest 12.2 kcal/mol; a = 3.594 Å, c = 35.717 Å
   Al (0.333, 0.667, 0.964): 6 S at 2.38–2.50 Å
   Al (0.667, 0.333, 0.863): 4 S at 2.22–2.27 Å
   Fe (0.333, 0.667, 0.731): 4 S at 2.26–2.41 Å
   S (0.000, 0.000, 0.997): 3 Al at 2.38 Å, 1 Fe at 2.41 Å
   S (0.333, 0.667, 0.838): 3 Al at 2.27 Å
   S (0.667, 0.333, 0.755): 3 Fe at 2.26 Å
   S (0.667, 0.333, 0.925): 4 Al at 2.22–2.50 Å

2) R-3m, 139.0 Å³ per formula unit, energy above the lowest 0.0 kcal/mol; a = 3.640 Å, c = 36.339 Å
   Al (0.000, 0.000, 0.763): 4 S at 2.16–2.31 Å
   Fe (0.333, 0.667, 0.667): 6 S at 2.49 Å
   S (0.000, 0.000, 0.878): 3 Al at 2.31 Å
   S (0.333, 0.667, 0.963): 1 Al at 2.16 Å, 3 Fe at 2.49 Å